# Crystal structure (calculated, ±3 kJ/mol per atom)

### BaLa2O4
Space group Cmcm (No. 63), 28 atoms in the conventional cell
Cell: a = 3.615 Å, b = 11.985 Å, c = 11.732 Å
Ba ×4 at 0.5000 0.1134 0.2500; neighbours 8 O at 2.59–3.23 Å
La ×8 at 0.5000 0.3674 0.4269; neighbours 6 O at 2.35–2.56 Å
O ×4 at 0.5000 0.0000 0.0000; neighbours 4 La at 2.56 Å, 2 Ba at 3.23 Å
O ×4 at 0.5000 0.4588 0.2500; neighbours 2 La at 2.35 Å, 2 Ba at 2.59 Å
O ×8 at 0.5000 0.2629 0.6062; neighbours 3 La at 2.42–2.45 Å, 2 Ba at 2.88 Å
Volume 127.1 Å³ per formula unit, formation energy -2321 kJ/mol


# Crystal structure (±0.05 eV per atom)

### Pd2AgTl
Space group I4/mmm (No. 139), 8 atoms in the conventional cell
Cell: a = 4.203 Å, c = 7.494 Å
Tl ×2 at 0.5000 0.5000 0.5000; neighbours 8 Pd at 2.82 Å, 4 Ag at 2.97 Å
Ag ×2 at 0.5000 0.5000 0.0000; neighbours 8 Pd at 2.82 Å, 4 Tl at 2.97 Å
Pd ×4 at 0.5000 0.0000 0.2500; neighbours 4 Ag at 2.82 Å, 4 Tl at 2.82 Å, 4 Pd at 2.97 Å
Volume 66.2 Å³ per formula unit, formation energy -1.11 eV per formula unit
Same arrangement of atoms: LiCuAu2, Ni2CuGe, MnPt2Zn, CuAu2In